Crystal structures (computed, ±0.07 eV per atom)

Th14Cu51
Space group P-6 (No. 174), 65 atoms in the conventional cell
Cell: a = 11.768 Å, c = 8.784 Å
Th ×2 at 0.0000 0.0000 0.7001; neighbours 15 Cu at 2.88–3.12 Å, 7 Th at 3.52–4.95 Å
Th ×3 at 0.7422 0.6284 0.0000; neighbours 17 Cu at 2.91–3.94 Å, 7 Th at 4.01–4.92 Å
Th ×3 at 0.2819 0.4004 0.0000; neighbours 16 Cu at 2.76–3.75 Å, 9 Th at 4.01–4.99 Å
Th ×3 at 0.3283 0.8573 0.5000; neighbours 14 Cu at 2.89–3.06 Å, 7 Th at 3.72–4.95 Å
Th ×3 at 0.6679 0.1436 0.5000; neighbours 14 Cu at 2.90–3.10 Å, 7 Th at 3.72–4.95 Å
Cu ×6 at 0.3811 0.8887 0.8426; neighbours 7 Cu at 2.56–2.76 Å, 4 Th at 2.96–3.06 Å
Cu ×6 at 0.6111 0.1156 0.8463; neighbours 7 Cu at 2.54–2.81 Å, 4 Th at 3.01–3.12 Å
Cu ×6 at 0.6772 0.5720 0.6790; neighbours 7 Cu at 2.54–3.15 Å, 4 Th at 2.90–3.06 Å
Cu ×6 at 0.3327 0.4378 0.6739; neighbours 7 Cu at 2.55–3.05 Å, 4 Th at 2.89–2.98 Å
Cu ×1 at 0.3333 0.6667 0.0000; neighbours 8 Cu at 2.40–2.75 Å, 3 Th at 2.88 Å
Cu ×1 at 0.6667 0.3333 0.0000; neighbours 8 Cu at 2.40–2.67 Å, 3 Th at 3.12 Å
Cu ×2 at 0.3333 0.6667 0.7270; neighbours 7 Cu at 2.40–2.73 Å, 6 Th at 3.02–3.75 Å
Cu ×2 at 0.6667 0.3333 0.7264; neighbours 7 Cu at 2.40–2.78 Å, 6 Th at 3.00–3.94 Å
Cu ×6 at 0.1921 0.9206 0.7529; neighbours 8 Cu at 2.56–3.00 Å, 4 Th at 2.88–3.09 Å
Cu ×6 at 0.7945 0.0655 0.7516; neighbours 8 Cu at 2.55–3.00 Å, 4 Th at 2.92–3.12 Å
Cu ×3 at 0.8202 0.7600 0.5000; neighbours 8 Cu at 2.54–2.70 Å, 4 Th at 3.01–3.09 Å
Cu ×3 at 0.1828 0.2426 0.5000; neighbours 8 Cu at 2.55–2.63 Å, 4 Th at 2.95–3.12 Å
Cu ×3 at 0.0305 0.8960 0.0000; neighbours 6 Cu at 2.49–2.80 Å, 5 Th at 2.76–3.52 Å
Volume 1053.6 Å³ per formula unit, formation energy -11.09 eV per formula unit

ThCu2
Space group P6/mmm (No. 191), 3 atoms in the conventional cell
Cell: a = 4.383 Å, c = 3.437 Å
Th ×1 at 0.0000 0.0000 0.0000; neighbours 12 Cu at 3.06 Å, 8 Th at 3.44–4.38 Å
Cu ×2 at 0.3333 0.6667 0.5000; neighbours 3 Cu at 2.53 Å, 6 Th at 3.06 Å
Volume 57.2 Å³ per formula unit, formation energy -0.56 eV per formula unit

TiCu
Space group P4/nmm (No. 129), 4 atoms in the conventional cell, origin choice 2
Cell: a = 3.106 Å, c = 5.925 Å
Ti ×2 at 0.2500 0.2500 0.3545; neighbours 6 Cu at 2.64–3.19 Å, 8 Ti at 2.79–3.11 Å
Cu ×2 at 0.2500 0.2500 0.8922; neighbours 8 Cu at 2.54–3.11 Å, 6 Ti at 2.64–3.19 Å
Volume 28.6 Å³ per formula unit, formation energy -0.25 eV per formula unit
Same arrangement of atoms: TaPd, ZrAg, HfAg

Crystal structure (±0.05 eV per atom)

TiCu2
Space group Cmcm (No. 63), 12 atoms in the conventional cell
Cell: a = 7.962 Å, b = 4.530 Å, c = 4.412 Å
Ti ×4 at 0.0000 0.2858 0.7500; neighbours 10 Cu at 2.58–2.72 Å, 4 Ti at 2.94–3.40 Å
Cu ×8 at 0.6730 0.3032 0.7500; neighbours 7 Cu at 2.57–2.84 Å, 5 Ti at 2.58–2.72 Å
Volume 39.8 Å³ per formula unit, formation energy -0.23 eV per formula unit